Crystal structure (computed, from a machine-learned potential, ±0.03 eV per atom)

### VOF3
Space group P-42_1m (No. 113), 20 atoms in the conventional cell
Cell: a = 7.928 Å, c = 4.088 Å
V ×4 at 0.8612 0.6388 0.1596
O ×4 at 0.8680 0.6320 0.7747
F ×4 at 0.1020 0.6020 0.2435
F ×8 at 0.6517 0.6119 0.2501
Volume 64.2 Å³ per formula unit, formation energy -13.21 eV per formula unit